## Polymorphs of Nd3Y (calculated, machine-learned potential, ±3 kJ/mol)

a) P-6m2, 131.0 Å³ per formula unit, energy above the lowest 0.0 kJ/mol; a = 3.599 Å, c = 11.677 Å
   Nd (0.333, 0.667, 0.000): 12 Nd at 3.59 Å
   Nd (0.667, 0.333, 0.749): 3 Y at 3.57 Å, 9 Nd at 3.59 Å
   Y (0.000, 0.000, 0.500): 6 Nd at 3.57 Å, 6 Y at 3.60 Å
b) P6_3/mmc, 133.8 Å³ per formula unit, energy above the lowest 12.0 kJ/mol; a = 7.288 Å, c = 5.819 Å
   Nd (0.334, 0.167, 0.750): 4 Y at 3.59–3.64 Å, 8 Nd at 3.59–3.65 Å
   Y (0.667, 0.333, 0.250): 12 Nd at 3.59–3.64 Å

---

## Polymorphs of Nd4AlSi5N7O7 (±4 kcal/mol)

A) P1, 316.6 Å³ per formula unit, energy above the lowest 0.0 kcal/mol; a = 6.747 Å, b = 6.776 Å, c = 20.856 Å, α = 92.8 °, β = 92.1 °, γ = 93.6 °
   Nd: 2 to 6 N at 2.04–3.40 Å, 1 to 5 O at 2.13–3.33 Å
   Al: 2 to 4 O at 1.75–1.92 Å, 1 to 2 N at 1.83–1.87 Å
   Si: 1 to 5 O at 1.62–2.00 Å, 0 to 3 N at 1.69–1.97 Å, 0 to 2 Si at 2.30–2.52 Å
   N: 0 to 2 Si at 1.69–1.97 Å, 2 to 4 Nd at 2.04–3.40 Å, 0 to 1 N at 1.47–1.54 Å, 0 to 1 Al at 1.83–1.87 Å
   O: 1 to 3 Nd at 2.13–3.33 Å, 0 to 2 Si at 1.62–2.00 Å, 0 to 1 Al at 1.75–1.92 Å
B) P1, 309.6 Å³ per formula unit, energy above the lowest 93.1 kcal/mol; a = 6.748 Å, b = 6.851 Å, c = 20.168 Å, α = 94.5 °, β = 91.7 °, γ = 91.6 °
   Nd: 1 to 5 O at 2.18–3.32 Å, 4 to 7 N at 2.21–3.31 Å, 0 to 2 Si at 2.93–2.95 Å
   Al: 1 to 3 O at 1.74–1.96 Å, 1 to 2 N at 1.82–1.97 Å
   Si: 1 to 5 O at 1.61–1.84 Å, 0 to 3 N at 1.69–1.94 Å, 0 to 1 Si at 2.26–2.48 Å, 0 to 1 Nd at 2.93–2.95 Å
   N: 2 to 4 Nd at 2.21–3.31 Å, 0 to 1 Al at 1.82–1.97 Å, 0 to 2 N at 1.48–1.60 Å, 0 to 2 Si at 1.69–1.94 Å
   O: 0 to 1 Al at 1.74–1.96 Å, 1 to 3 Nd at 2.18–3.32 Å, 0 to 2 Si at 1.61–1.84 Å

---

## Polymorphs of Nd4Rh (±0.8 kcal/mol)

a) Pm, 147.2 Å³ per formula unit, relative energy 0.0 kcal/mol
   Nd: 1 to 3 Rh at 2.81–3.82 Å, 11 to 12 Nd at 3.53–3.94 Å
   Rh: 9 Nd at 2.81–3.82 Å

b) P-1, 148.1 Å³ per formula unit, relative energy 4.6 kcal/mol
   Nd: 1 to 3 Rh at 2.67–3.43 Å, 11 to 14 Nd at 3.37–4.96 Å
   Rh: 8 Nd at 2.67–3.43 Å, 1 Rh at 2.85 Å

---

## Polymorphs of Nd4W3O15 (±14 kJ/mol)

1) P2_1, 299.3 Å³ per formula unit, energy above the lowest 15.6 kJ/mol; a = 9.881 Å, b = 24.349 Å, c = 9.953 Å, β = 90.1 °
   Nd: 8 to 11 O at 2.23–3.33 Å
   W: 6 O at 1.74–2.35 Å
   O: 1 to 2 W at 1.74–2.35 Å, 1 to 3 Nd at 2.23–3.33 Å

2) C2, 299.3 Å³ per formula unit, energy above the lowest 0.0 kJ/mol; a = 14.045 Å, b = 13.992 Å, c = 12.185 Å, β = 90.3 °
   Nd: 8 to 11 O at 2.25–3.33 Å
   W: 6 O at 1.78–2.24 Å
   O: 1 to 2 W at 1.78–2.24 Å, 1 to 3 Nd at 2.25–3.33 Å

---

## Polymorphs of Nd5Ge3 (±5 kJ/mol)

a) P6_3/mcm, 216.7 Å³ per formula unit, energy above the lowest 0.0 kJ/mol; a = 8.742 Å, c = 6.549 Å
   Nd (0.000, 0.751, 0.750): 5 Ge at 3.00–3.50 Å, 10 Nd at 3.72–3.93 Å
   Nd (0.333, 0.667, 0.500): 6 Ge at 3.15 Å, 8 Nd at 3.27–3.72 Å
   Ge (0.392, 0.000, 0.750): 9 Nd at 3.00–3.50 Å

b) P-1, 213.9 Å³ per formula unit, energy above the lowest 86.1 kJ/mol; a = 6.186 Å, b = 8.875 Å, c = 9.060 Å, α = 64.1 °, β = 74.6 °, γ = 89.6 °
   Nd (0.325, 0.992, 0.704): 5 Ge at 2.98–3.33 Å, 12 Nd at 3.58–4.88 Å
   Nd (0.858, 0.220, 0.782): 4 Ge at 2.99–3.38 Å, 11 Nd at 3.43–4.91 Å
   Nd (0.746, 0.756, 0.998): 5 Ge at 2.93–3.59 Å, 10 Nd at 3.46–4.14 Å
   Nd (0.144, 0.653, 0.634): 11 Nd at 3.12–4.96 Å, 6 Ge at 3.12–3.37 Å
   Nd (0.381, 0.390, 0.282): 5 Ge at 3.01–3.11 Å, 10 Nd at 3.12–4.67 Å
   Ge (0.168, 0.033, 0.372): 1 Ge at 2.51 Å, 8 Nd at 2.94–3.37 Å
   Ge (0.581, 0.649, 0.368): 1 Ge at 2.64 Å, 8 Nd at 2.93–3.38 Å
   Ge (0.788, 0.384, 0.015): 9 Nd at 2.99–3.59 Å

---

## Polymorphs of Nd5Si4 (±6 kJ/mol)

a) Pnma, 225.6 Å³ per formula unit, relative energy 0.0 kJ/mol; a = 7.629 Å, b = 15.027 Å, c = 7.873 Å
   Nd (0.640, 0.750, 0.510): 6 Si at 3.02–3.37 Å, 8 Nd at 3.49–3.64 Å
   Nd (0.313, 0.622, 0.319): 6 Si at 2.93–3.10 Å, 10 Nd at 3.49–4.15 Å
   Nd (0.967, 0.901, 0.684): 7 Si at 3.12–3.87 Å, 11 Nd at 3.57–4.54 Å
   Si (0.980, 0.250, 0.597): 1 Si at 2.48 Å, 8 Nd at 3.02–3.37 Å
   Si (0.748, 0.250, 0.377): 1 Si at 2.48 Å, 8 Nd at 3.02–3.19 Å
   Si (0.361, 0.460, 0.526): 1 Si at 2.47 Å, 8 Nd at 2.93–3.87 Å

b) P4_12_12, 225.9 Å³ per formula unit, relative energy 0.4 kJ/mol; a = 7.842 Å, c = 14.693 Å
   Nd (0.488, 0.368, 0.124): 6 Si at 2.92–3.05 Å, 10 Nd at 3.46–4.25 Å
   Nd (0.631, 0.991, 0.455): 6 Si at 3.11–3.32 Å, 11 Nd at 3.61–4.25 Å
   Nd (0.313, 0.313, 0.500): 6 Si at 3.06–3.18 Å, 8 Nd at 3.46–3.67 Å
   Si (0.291, 0.928, 0.559): 1 Si at 2.47 Å, 8 Nd at 3.02–3.32 Å
   Si (0.797, 0.838, 0.693): 1 Si at 2.47 Å, 7 Nd at 2.92–3.22 Å